LaA2 (Fd-3m), A = Co, Rh and Ir (calculated, ±0.05 eV per atom)

compound  a (Å)  volume per formula unit (Å³)  formation energy from the elements (eV per formula unit)
LaCo2     7.368  50.0                          -0.03
LaRh2     7.622  55.3                          -1.91
LaIr2     7.668  56.4                          -1.93

---

LaQ3 (P6_3/mmc), Q = Nd, Pm, Sm, Gd and Tb (±5 kJ/mol per atom)

compound,a (Å),c (Å),volume per formula unit (Å³),formation energy from the elements (kJ/mol)
LaNd3,7.349,5.893,137.8,14
LaPm3,7.321,5.875,136.4,16
LaSm3,7.316,5.847,135.5,13
LaGd3,7.322,5.832,135.4,8
LaTb3,7.270,5.777,132.2,12